# Polymorphs of CaCuF5 (calculated, ±5 kJ/mol)

A) P-1, 94.9 Å³ per formula unit, energy above the lowest 0.5 kJ/mol
   Ca: 7 F at 2.19–2.44 Å
   Cu: 6 F at 1.84–1.90 Å
   Cu: 6 F at 1.83–1.91 Å
   F: 2 Cu at 1.90 Å, 1 Ca at 2.44 Å
   F: 1 Cu at 1.83 Å, 1 Ca at 2.21 Å
   F: 1 Cu at 1.84 Å, 1 Ca at 2.19 Å
   F: 1 Cu at 1.87 Å, 2 Ca at 2.29–2.35 Å
   F: 1 Cu at 1.87 Å, 2 Ca at 2.28–2.35 Å

B) P2_1/c, 92.9 Å³ per formula unit, energy above the lowest 0.0 kJ/mol
   Ca: 7 F at 2.21–2.46 Å
   Cu: 6 F at 1.82–1.91 Å
   F: 1 Cu at 1.90 Å, 2 Ca at 2.30–2.35 Å
   F: 1 Cu at 1.88 Å, 2 Ca at 2.27–2.33 Å
   F: 1 Cu at 1.82 Å, 1 Ca at 2.22 Å
   F: 1 Cu at 1.82 Å, 1 Ca at 2.21 Å
   F: 2 Cu at 1.91 Å, 1 Ca at 2.46 Å

C) C2/c, 94.9 Å³ per formula unit, energy above the lowest 0.5 kJ/mol
   Ca: 7 F at 2.20–2.44 Å
   Cu: 6 F at 1.83–1.91 Å
   F: 2 Cu at 1.91 Å, 1 Ca at 2.44 Å
   F: 1 Cu at 1.83 Å, 1 Ca at 2.20 Å
   F: 1 Cu at 1.87 Å, 2 Ca at 2.29–2.35 Å

---

# Polymorphs of CaCuGe (±0.5 kcal/mol)

a) Pnma, 57.0 Å³ per formula unit, relative energy 0.0 kcal/mol; a = 21.128 Å, b = 4.348 Å, c = 7.446 Å
   Ca: 6 Cu at 2.96–3.21 Å, 6 Ge at 3.00–3.21 Å, 6 Ca at 3.53–4.35 Å
   Cu: 3 to 4 Ge at 2.48–2.83 Å, 0 to 1 Cu at 2.95 Å, 6 Ca at 2.96–3.21 Å
   Ge: 3 to 4 Cu at 2.48–2.83 Å, 6 Ca at 3.00–3.21 Å, 0 to 1 Ge at 2.73 Å
b) P-6m2, 58.9 Å³ per formula unit, relative energy 1.7 kcal/mol; a = 4.304 Å, c = 3.671 Å
   Ca: 6 Ge at 3.09 Å, 6 Cu at 3.09 Å, 8 Ca at 3.67–4.30 Å
   Cu: 3 Ge at 2.49 Å, 6 Ca at 3.09 Å
   Ge: 3 Cu at 2.49 Å, 6 Ca at 3.09 Å

---

# Polymorphs of CaCuSi2O6 (±7 meV/atom)

A) Pbca, 121.1 Å³ per formula unit, relative energy 33 meV/atom
   Ca: 6 O at 2.25–2.41 Å
   Cu: 4 O at 1.87–2.12 Å
   Si: 4 O at 1.61–1.65 Å
   O: 1 to 2 Si at 1.61–1.65 Å, 0 to 1 Cu at 1.87–2.12 Å, 0 to 2 Ca at 2.25–2.41 Å
B) P-1, 110.3 Å³ per formula unit, relative energy 0 meV/atom
   Ca: 8 O at 2.27–2.90 Å
   Cu: 6 O at 1.95–2.33 Å
   Si: 4 O at 1.58–1.69 Å
   O: 1 to 2 Si at 1.58–1.69 Å, 1 to 2 Ca at 2.27–2.90 Å, 0 to 2 Cu at 1.95–2.33 Å

---

# Polymorphs of CaEr2S4 (±1.1 kcal/mol)

a) Cmc2_1, 161.1 Å³ per formula unit, relative energy 2.6 kcal/mol; a = 3.857 Å, b = 12.771 Å, c = 13.083 Å
   Ca (0.000, 0.114, 0.011): 7 S at 2.76–3.34 Å
   Er (0.500, 0.139, 0.324): 6 S at 2.62–2.75 Å
   Er (0.000, 0.372, 0.181): 6 S at 2.62–2.75 Å
   S (0.000, 0.460, 1.000): 2 Er at 2.62 Å, 2 Ca at 2.76 Å
   S (0.000, 0.267, 0.636): 3 Er at 2.68–2.74 Å, 2 Ca at 2.95 Å
   S (0.000, 0.277, 0.370): 3 Er at 2.69–2.75 Å, 2 Ca at 3.01 Å
   S (0.000, 0.009, 0.245): 4 Er at 2.73 Å, 1 Ca at 3.34 Å
b) Pnma, 160.8 Å³ per formula unit, relative energy 0.0 kcal/mol; a = 12.859 Å, b = 3.860 Å, c = 12.963 Å
   Ca (0.869, 0.750, 0.418): 7 S at 2.86–3.00 Å
   Er (0.608, 0.750, 0.585): 6 S at 2.68–2.78 Å
   Er (0.645, 0.750, 0.204): 6 S at 2.68–2.73 Å
   S (0.719, 0.750, 0.763): 3 Er at 2.72 Å, 2 Ca at 3.00 Å
   S (0.757, 0.750, 0.027): 3 Er at 2.70 Å, 2 Ca at 2.89 Å
   S (0.971, 0.750, 0.619): 2 Er at 2.68 Å, 3 Ca at 2.86–2.92 Å
   S (0.534, 0.750, 0.383): 4 Er at 2.68–2.78 Å

---

# Polymorphs of CaEu3 (±0.6 kcal/mol)

A) Fm-3m, 181.2 Å³ per formula unit, energy above the lowest 0.0 kcal/mol; a = 8.982 Å
   Ca (0.000, 0.500, 0.000): 14 Eu at 3.89–4.49 Å
   Eu (0.250, 0.750, 0.250): 10 Eu at 3.89–4.49 Å, 4 Ca at 3.89 Å
   Eu (0.000, 0.000, 0.000): 8 Eu at 3.89 Å, 6 Ca at 4.49 Å
B) P6_3/mmc, 187.4 Å³ per formula unit, energy above the lowest 0.2 kcal/mol; a = 8.108 Å, c = 6.583 Å
   Ca (0.667, 0.333, 0.250): 12 Eu at 4.03–4.05 Å
   Eu (0.335, 0.167, 0.750): 4 Ca at 4.03–4.05 Å, 8 Eu at 4.04–4.07 Å
C) I4/mmm, 187.4 Å³ per formula unit, energy above the lowest 0.1 kcal/mol; a = 5.721 Å, c = 11.455 Å
   Ca (0.500, 0.500, 0.500): 12 Eu at 4.05 Å
   Eu (0.000, 0.500, 0.250): 8 Eu at 4.05 Å, 4 Ca at 4.05 Å
   Eu (0.500, 0.500, 0.000): 4 Ca at 4.05 Å, 8 Eu at 4.05 Å

---

# Polymorphs of CaF2 (±7 meV/atom)

A) P4/mmm, 40.4 Å³ per formula unit, relative energy 262 meV/atom; a = 3.687 Å, c = 2.974 Å
   Ca (0.500, 0.500, 0.500): 8 F at 2.37 Å
   F (0.500, 0.000, 0.000): 4 Ca at 2.37 Å
B) Pmc2_1, 42.0 Å³ per formula unit, relative energy 216 meV/atom; a = 3.468 Å, b = 4.111 Å, c = 5.894 Å
   Ca (0.500, 0.643, 0.702): 7 F at 2.20–2.39 Å
   F (0.000, 0.589, 0.979): 4 Ca at 2.38–2.39 Å
   F (0.500, 0.133, 0.851): 3 Ca at 2.20–2.28 Å
C) Fm-3m, 40.0 Å³ per formula unit, relative energy 0 meV/atom; a = 5.428 Å
   Ca (0.000, 0.000, 0.500): 8 F at 2.35 Å
   F (0.250, 0.250, 0.750): 4 Ca at 2.35 Å
D) Pnma, 36.6 Å³ per formula unit, relative energy 43 meV/atom; a = 5.914 Å, b = 3.555 Å, c = 6.959 Å
   Ca (0.749, 0.750, 0.890): 9 F at 2.28–2.73 Å
   F (0.980, 0.750, 0.165): 5 Ca at 2.35–2.73 Å
   F (0.143, 0.250, 0.426): 4 Ca at 2.28–2.33 Å